# Reaction energies between solids at 0 K (calculated, machine-learned potential)

3 ZnCl2 + Lu2S3 ⟶ 3 ZnS + 2 LuCl3
Formation energies (kJ/mol): ZnCl2 -420; Lu2S3 -1128; ZnS -202; LuCl3 -953.
ΔE = 3×(-202) + 2×(-953) − 3×(-420) − 1×(-1128) = -124 ± 30 kJ/mol

Na2Te + BeSe ⟶ Na2Se + BeTe
Formation energies (kJ/mol): Na2Te -321.5; BeSe -203.2; Na2Se -367.1; BeTe -107.8.
ΔE = 1×(-367.1) + 1×(-107.8) − 1×(-321.5) − 1×(-203.2) ≈ 50 ± 14 kJ/mol

---

2 Ag3N + 3 BeS ⟶ 3 Ag2S + Be3N2
Formation energies (kcal/mol): Ag3N 76.16; BeS -61.59; Ag2S -7.12; Be3N2 -143.64.
ΔE = 3×(-7.12) + 1×(-143.64) − 2×(76.16) − 3×(-61.59) ≈ -133 ± 11 kcal/mol

2 AlCl3 + Lu2Te3 ⟶ Al2Te3 + 2 LuCl3
Formation energies (kcal/mol): AlCl3 -170; Lu2Te3 -182; Al2Te3 -65; LuCl3 -228.
ΔE = 1×(-65) + 2×(-228) − 2×(-170) − 1×(-182) = 1 ± 9 kcal/mol

3 Li2O + Sr3N2 ⟶ 2 Li3N + 3 SrO
Formation energies (kcal/mol): Li2O -144; Sr3N2 -68; Li3N -40; SrO -142.
ΔE = 2×(-40) + 3×(-142) − 3×(-144) − 1×(-68) = -6 ± 11 kcal/mol

2 BaCl2 + ZrO2 ⟶ 2 BaO + ZrCl4
Formation energies (kcal/mol): BaCl2 -206.8; ZrO2 -262.9; BaO -132.1; ZrCl4 -236.2.
ΔE = 2×(-132.1) + 1×(-236.2) − 2×(-206.8) − 1×(-262.9) ≈ 176 ± 3 kcal/mol

---

2 CsF + CaTe = Cs2Te + CaF2   -1.15 ± 0.18 eV
2 LiBr + Na2Se = Li2Se + 2 NaBr   -0.77 ± 0.2 eV